Polymorphs of Rb3Tb (calculated, machine-learned potential, ±0.6 kcal/mol)

1) I4/mmm, 254.8 Å³ per formula unit, relative energy 0.0 kcal/mol; a = 6.316 Å, c = 12.773 Å
   Rb (0.500, 0.000, 0.750): 8 Rb at 4.47–4.49 Å, 4 Tb at 4.49 Å
   Rb (0.500, 0.500, 0.000): 4 Tb at 4.47 Å, 8 Rb at 4.49 Å
   Tb (0.500, 0.500, 0.500): 12 Rb at 4.47–4.49 Å
2) Fm-3m, 254.5 Å³ per formula unit, relative energy 0.3 kcal/mol; a = 10.060 Å
   Rb (0.250, 0.750, 0.250): 10 Rb at 4.36–5.03 Å, 4 Tb at 4.36 Å
   Rb (0.000, 0.000, 0.000): 8 Rb at 4.36 Å, 6 Tb at 5.03 Å
   Tb (0.500, 0.000, 0.000): 14 Rb at 4.36–5.03 Å